Relaxed crystal structures (calculated, from a machine-learned potential, ±0.07 eV/atom)

### Li14Co2S9
Space group P-3 (No. 147), 25 atoms in the conventional cell
Cell: a = 6.947 Å, c = 9.735 Å
Li ×6 at 0.0204 0.6741 0.4111; neighbours 4 S at 2.43–2.51 Å
Li ×6 at 0.3233 0.9598 0.0904; neighbours 4 S at 2.40–2.48 Å
Li ×2 at 0.0000 0.0000 0.7503; neighbours 4 S at 2.43 Å
Co ×2 at 0.3333 0.6667 0.7554; neighbours 4 S at 2.32 Å
S ×6 at 0.3107 0.9691 0.8376; neighbours 1 Co at 2.33 Å, 6 Li at 2.40–2.48 Å
S ×2 at 0.3333 0.6667 0.5168; neighbours 1 Co at 2.32 Å, 6 Li at 2.43–2.51 Å
S ×1 at 0.0000 0.0000 0.5000; neighbours 8 Li at 2.44–2.49 Å
Volume 406.9 Å³ per formula unit, formation energy -1.349 eV/atom

---

### Ce3Au
Space group Ama2 (No. 40), 16 atoms in the conventional cell
Cell: a = 5.323 Å, b = 11.737 Å, c = 6.806 Å
Ce ×4 at 0.7500 0.4308 0.2141; neighbours 14 Ce at 3.12–4.96 Å, 4 Au at 3.13–3.66 Å
Ce ×4 at 0.7500 0.1768 0.0396; neighbours 14 Ce at 3.12–4.93 Å, 4 Au at 3.13–3.68 Å
Ce ×4 at 0.7500 0.3913 0.7473; neighbours 14 Ce at 3.12–4.96 Å, 4 Au at 3.13–3.66 Å
Au ×4 at 0.2500 0.3333 0.9994; neighbours 12 Ce at 3.13–3.68 Å
Volume 106.3 Å³ per formula unit, formation energy -0.282 eV/atom

---

### Mg14CeCo
Space group P-6m2 (No. 187), 16 atoms in the conventional cell
Cell: a = 6.442 Å, c = 10.141 Å
Ce ×1 at 0.3333 0.6667 0.5000; neighbours 12 Mg at 3.22–3.27 Å
Mg ×3 at 0.3245 0.1622 0.0000; neighbours 10 Mg at 3.02–3.31 Å, 2 Co at 3.22 Å
Mg ×3 at 0.3519 0.1760 0.5000; neighbours 10 Mg at 3.04–3.40 Å, 2 Ce at 3.22 Å
Mg ×6 at 0.4950 0.5050 0.2311; neighbours 1 Co at 2.96 Å, 10 Mg at 3.02–3.32 Å, 1 Ce at 3.27 Å
Mg ×2 at 0.0000 0.0000 0.2649; neighbours 12 Mg at 3.09–3.24 Å
Co ×1 at 0.3333 0.6667 0.0000; neighbours 12 Mg at 2.96–3.22 Å
Volume 364.4 Å³ per formula unit, formation energy 0.085 eV/atom

---

### ThP
Space group Fm-3m (No. 225), 8 atoms in the conventional cell
Cell: a = 5.816 Å
Th ×4 at 0.0000 0.0000 0.0000; neighbours 6 P at 2.91 Å, 12 Th at 4.11 Å
P ×4 at 0.0000 0.5000 0.0000; neighbours 6 Th at 2.91 Å
Volume 49.2 Å³ per formula unit, formation energy -1.729 eV/atom

---

### YNi2Ga3
Space group P6/mmm (No. 191), 18 atoms in the conventional cell
Cell: a = 9.305 Å, c = 3.777 Å
Y ×1 at 0.0000 0.0000 0.5000; neighbours 6 Ga at 2.97 Å, 12 Ni at 3.29 Å, 2 Y at 3.78 Å
Y ×2 at 0.3333 0.6667 0.0000; neighbours 12 Ga at 3.05–3.28 Å, 6 Ni at 3.33 Å, 2 Y at 3.78 Å
Ga ×6 at 0.1844 0.3688 0.5000; neighbours 4 Ni at 2.41 Å, 4 Ga at 2.56–2.97 Å, 3 Y at 2.97–3.05 Å
Ga ×3 at 0.5000 0.0000 0.5000; neighbours 4 Ga at 2.56 Å, 4 Ni at 2.72 Å, 4 Y at 3.28 Å
Ni ×6 at 0.7108 0.0000 0.0000; neighbours 6 Ga at 2.41–2.72 Å, 2 Ni at 2.69 Å, 4 Y at 3.29–3.33 Å
Volume 94.4 Å³ per formula unit, formation energy -0.540 eV/atom

---

### Li3VP3O11
Space group P-1 (No. 2), 36 atoms in the conventional cell
Cell: a = 5.824 Å, b = 8.418 Å, c = 9.626 Å, α = 105.74 °, β = 107.20 °, γ = 101.93 °
Li ×2 at 0.6205 0.8964 0.0545; neighbours 4 O at 1.84–2.02 Å
Li ×2 at 0.2552 0.4493 0.8908; neighbours 4 O at 1.96–2.25 Å
Li ×2 at 0.2522 0.3704 0.4562; neighbours 4 O at 1.90–2.15 Å
V ×2 at 0.1573 0.9525 0.2636; neighbours 6 O at 1.76–2.05 Å
P ×2 at 0.7134 0.4203 0.7668; neighbours 4 O at 1.48–1.64 Å
P ×2 at 0.0166 0.7877 0.8963; neighbours 4 O at 1.48–1.59 Å
P ×2 at 0.2397 0.9402 0.6060; neighbours 4 O at 1.47–1.60 Å
O ×2 at 0.5814 0.4311 0.8809; neighbours 1 P at 1.51 Å, 2 Li at 1.96 Å
O ×2 at 0.2913 0.8657 0.9362; neighbours 1 P at 1.48 Å, 2 Li at 1.84–1.93 Å
O ×2 at 0.8488 0.2813 0.7581; neighbours 1 P at 1.54 Å, 1 V at 1.91 Å, 1 Li at 2.25 Å
O ×2 at 0.9755 0.5845 0.8517; neighbours 2 P at 1.59–1.64 Å, 1 Li at 2.17 Å
O ×2 at 0.5737 0.4321 0.6156; neighbours 1 P at 1.48 Å, 2 Li at 1.90–2.15 Å
O ×2 at 0.0638 0.1552 0.9642; neighbours 1 P at 1.54 Å, 1 V at 2.01 Å, 1 Li at 2.02 Å
O ×2 at 0.1682 0.0654 0.7280; neighbours 1 P at 1.57 Å, 1 V at 1.90 Å, 1 Li at 1.99 Å
O ×2 at 0.5249 0.9761 0.7159; neighbours 1 P at 1.60 Å, 1 V at 1.76 Å
O ×2 at 0.9136 0.2437 0.4524; neighbours 1 P at 1.47 Å, 1 Li at 2.02 Å
O ×2 at 0.2618 0.0253 0.4872; neighbours 1 P at 1.53 Å, 1 V at 1.93 Å
O ×2 at 0.1587 0.1883 0.2432; neighbours 1 P at 1.52 Å, 1 Li at 2.03 Å, 1 V at 2.05 Å
Volume 206.1 Å³ per formula unit, formation energy -2.521 eV/atom